Crystal structures (calculated, machine-learned potential, ±0.7 kcal/mol per atom)

IrC5Sb4ClO5F22
Space group P2_1 (No. 4), 76 atoms in the conventional cell
Cell: a = 9.405 Å, b = 12.449 Å, c = 10.270 Å, β = 107.36 °
Sb ×2 at 0.7624 0.6216 0.5370
Sb ×2 at 0.7381 0.3668 0.9815
Sb ×2 at 0.3409 0.6827 0.7390
Sb ×2 at 0.1475 0.2854 0.7504
Ir ×2 at 0.2469 0.4880 0.2508
C ×2 at 0.9202 0.9645 0.6701
C ×2 at 0.7251 0.1394 0.6780
C ×2 at 0.2337 0.3396 0.1719
C ×2 at 0.3947 0.4353 0.4237
C ×2 at 0.8895 0.0422 0.9269
Cl ×2 at 0.5580 0.0122 0.8426
O ×2 at 0.0340 0.5717 0.9746
O ×2 at 0.9882 0.4532 0.3774
O ×2 at 0.7695 0.7584 0.8747
O ×2 at 0.2887 0.7230 0.3629
O ×2 at 0.4756 0.4066 0.5205
F ×2 at 0.4628 0.7761 0.6765
F ×2 at 0.7451 0.4951 0.0750
F ×2 at 0.1938 0.2622 0.3937
F ×2 at 0.0466 0.0787 0.3692
F ×2 at 0.4170 0.1752 0.5769
F ×2 at 0.2620 0.7265 0.0839
F ×2 at 0.3171 0.2174 0.8561
F ×2 at 0.1783 0.9198 0.1474
F ×2 at 0.5432 0.3871 0.8770
F ×2 at 0.7734 0.1039 0.1765
F ×2 at 0.7448 0.8692 0.3363
F ×2 at 0.2782 0.9914 0.5542
F ×2 at 0.3475 0.8002 0.8801
F ×2 at 0.1450 0.3815 0.8885
F ×2 at 0.5114 0.6284 0.8616
F ×2 at 0.8258 0.2564 0.3646
F ×2 at 0.8533 0.6700 0.3921
F ×2 at 0.0296 0.1821 0.8050
F ×2 at 0.0717 0.8380 0.8958
F ×2 at 0.3229 0.0856 0.3283
F ×2 at 0.0270 0.8347 0.3721
F ×2 at 0.3278 0.5846 0.5974
Volume 573.8 Å³ per formula unit, formation energy -1667 kcal/mol

---

CNSCl2F5
Space group P-1 (No. 2), 20 atoms in the conventional cell
Cell: a = 5.518 Å, b = 7.559 Å, c = 8.146 Å, α = 73.93 °, β = 88.83 °, γ = 70.90 °
C ×2 at 0.2920 0.1749 0.7131
S ×2 at 0.4190 0.1987 0.2031
N ×2 at 0.5129 0.0468 0.7406
Cl ×2 at 0.0047 0.8499 0.2778
Cl ×2 at 0.2809 0.4136 0.6573
F ×2 at 0.6251 0.1902 0.3394
F ×2 at 0.3357 0.4273 0.1513
F ×2 at 0.2154 0.2089 0.3413
F ×2 at 0.2074 0.2191 0.0663
F ×2 at 0.6180 0.1992 0.0619
Volume 153.8 Å³ per formula unit, formation energy -234 kcal/mol

---

C2NSCl2F5
Space group P2_1/c (No. 14), 88 atoms in the conventional cell
Cell: a = 5.196 Å, b = 15.008 Å, c = 18.346 Å, β = 96.28 °
C ×4 at 0.4389 0.6780 0.0984
C ×4 at 0.9278 0.4403 0.1041
C ×4 at 0.5818 0.2225 0.8816
C ×4 at 0.8977 0.1550 0.6334
S ×4 at 0.2479 0.4022 0.3343
S ×4 at 0.2380 0.2243 0.1824
N ×4 at 0.3416 0.3079 0.3477
N ×4 at 0.8686 0.8176 0.3267
Cl ×4 at 0.9509 0.3621 0.7111
Cl ×4 at 0.2762 0.1664 0.0818
Cl ×4 at 0.2344 0.4706 0.4329
Cl ×4 at 0.4626 0.9804 0.2028
F ×4 at 0.9911 0.0043 0.6597
F ×4 at 0.6660 0.1773 0.9430
F ×4 at 0.2930 0.9672 0.4321
F ×4 at 0.1812 0.7081 0.9236
F ×4 at 0.5188 0.6312 0.1582
F ×4 at 0.2092 0.6478 0.0710
F ×4 at 0.6058 0.8326 0.5496
F ×4 at 0.7669 0.2153 0.8357
F ×4 at 0.7051 0.1535 0.6773
F ×4 at 0.8879 0.5580 0.9403
Volume 177.8 Å³ per formula unit, formation energy -261 kcal/mol

---

Na15Y2C9SClO30F
Space group P3 (No. 143), 59 atoms in the conventional cell
Cell: a = 8.742 Å, c = 10.562 Å
Na ×1 at 0.0000 0.0000 0.8004
Na ×1 at 0.0000 0.0000 0.1985
Na ×1 at 0.6667 0.3333 0.4973
Na ×3 at 0.5699 0.8940 0.7269
Na ×3 at 0.5807 0.8992 0.2585
Na ×3 at 0.7987 0.0173 0.4987
Na ×3 at 0.6304 0.6915 0.9929
Y ×1 at 0.6667 0.3333 0.8195
Y ×1 at 0.6667 0.3333 0.1736
C ×3 at 0.9166 0.2666 0.2977
C ×3 at 0.9130 0.2618 0.6977
C ×3 at 0.3114 0.2624 0.9971
S ×1 at 0.3333 0.6667 0.4656
Cl ×1 at 0.3333 0.6667 0.0913
O ×3 at 0.4797 0.3096 0.9975
O ×3 at 0.1566 0.6345 0.4980
O ×3 at 0.4212 0.0420 0.2066
O ×3 at 0.4182 0.0488 0.7917
O ×3 at 0.0009 0.7707 0.1014
O ×3 at 0.0153 0.7662 0.8928
O ×3 at 0.2006 0.9746 0.3441
O ×3 at 0.1995 0.9789 0.6516
O ×3 at 0.4392 0.2450 0.3387
O ×3 at 0.4411 0.2470 0.6535
F ×1 at 0.3333 0.6667 0.7646
Volume 699.1 Å³ per formula unit, formation energy -2885 kcal/mol